# Crystal structures of MgCo3TeO8 (computed, from a machine-learned potential, ±2 kcal/mol)

A) C2/m, 136.4 Å³ per formula unit, energy above the lowest 41.9 kcal/mol; a = 10.067 Å, b = 5.652 Å, c = 5.939 Å, β = 126.2 °
   Mg: 6 O at 2.10–2.16 Å
   Co: 6 O at 1.88–2.05 Å
   Te: 6 O at 1.94–1.98 Å
   O: 2 to 3 Co at 1.88–2.05 Å, 0 to 1 Te at 1.94–1.98 Å, 0 to 1 Mg at 2.10–2.16 Å

B) C2/m, 144.2 Å³ per formula unit, energy above the lowest 0.0 kcal/mol; a = 9.988 Å, b = 5.883 Å, c = 6.227 Å, β = 128.0 °
   Mg: 6 O at 2.01–2.09 Å
   Co: 6 O at 1.91–2.22 Å
   Te: 6 O at 1.93 Å
   O: 2 to 3 Co at 1.91–2.22 Å, 0 to 1 Te at 1.93 Å, 0 to 1 Mg at 2.01–2.09 Å

C) Cm, 142.7 Å³ per formula unit, energy above the lowest 8.8 kcal/mol; a = 10.134 Å, b = 5.716 Å, c = 6.089 Å, β = 126.0 °
   Mg: 4 O at 1.93–2.07 Å
   Co: 6 O at 1.87–2.13 Å
   Te: 6 O at 1.91–1.97 Å
   O: 0 to 1 Te at 1.91–1.97 Å, 2 to 3 Co at 1.87–2.13 Å, 0 to 1 Mg at 1.93–2.07 Å


# Crystal structures of MgCo4As4S4 (±7 meV/atom)

1) R3, 196.3 Å³ per formula unit, relative energy 77 meV/atom
   Mg: 1 As at 2.29 Å, 3 S at 2.31 Å
   Co: 3 S at 2.26–2.70 Å, 3 As at 2.34–2.49 Å
   As: 3 Co at 2.34–2.49 Å, 1 S at 2.21–2.35 Å, 0 to 1 Mg at 2.29 Å
   S: 3 Co at 2.26–2.70 Å, 0 to 1 Mg at 2.31 Å, 1 As at 2.21–2.35 Å
2) R3, 195.9 Å³ per formula unit, relative energy 84 meV/atom
   Mg: 4 S at 2.17–3.01 Å, 3 As at 2.41 Å
   Co: 3 As at 2.28–2.65 Å, 3 S at 2.31–2.49 Å
   As: 1 S at 2.26–2.35 Å, 3 Co at 2.28–2.65 Å, 0 to 1 Mg at 2.41 Å
   S: 1 Mg at 2.17–3.01 Å, 1 As at 2.26–2.35 Å, 3 Co at 2.31–2.49 Å
3) P1, 220.5 Å³ per formula unit, relative energy 26 meV/atom
   Mg: 3 S at 2.43–2.46 Å
   Co: 2 S at 2.21–2.26 Å, 3 As at 2.31–2.40 Å
   As: 1 S at 2.31–2.34 Å, 3 Co at 2.31–2.40 Å
   S: 2 Co at 2.21–2.26 Å, 1 As at 2.31–2.34 Å, 0 to 1 Mg at 2.43–2.46 Å
4) P1, 196.4 Å³ per formula unit, relative energy 0 meV/atom
   Mg: 3 S at 2.39–2.58 Å, 3 As at 2.57–2.92 Å
   Co: 2 to 4 S at 2.15–2.43 Å, 2 to 4 As at 2.34–2.88 Å
   As: 3 to 4 Co at 2.34–2.88 Å, 1 As at 2.43–2.48 Å, 0 to 1 Mg at 2.57–2.92 Å
   S: 0 to 1 S at 2.20 Å, 2 to 3 Co at 2.15–2.43 Å, 0 to 1 Mg at 2.39–2.58 Å


# Crystal structures of MgCo4Fe2O8

1) C2, 159.7 Å³ per formula unit, energy above the lowest 59 meV/atom
   Mg: 4 O at 1.92–1.99 Å
   Fe: 6 O at 1.99–2.10 Å
   Co: 4 to 5 O at 1.92–2.22 Å, 0 to 1 Co at 2.54 Å
   O: 1 to 3 Co at 1.92–2.22 Å, 0 to 1 Mg at 1.92–1.99 Å, 1 to 2 Fe at 1.99–2.10 Å
2) C2/m, 153.4 Å³ per formula unit, energy above the lowest 42 meV/atom
   Mg: 6 O at 2.12–2.21 Å
   Fe: 6 O at 1.91–2.13 Å
   Co: 4 to 6 O at 1.84–2.18 Å
   O: 2 to 3 Co at 1.84–2.18 Å, 1 to 2 Fe at 1.91–2.13 Å, 0 to 1 Mg at 2.12–2.21 Å
3) C2, 147.3 Å³ per formula unit, energy above the lowest 0 meV/atom
   Mg: 6 O at 2.05–2.08 Å
   Fe: 6 O at 1.99–2.10 Å, 0 to 2 Co at 2.48 Å
   Co: 6 O at 2.00–2.30 Å, 0 to 1 Fe at 2.48 Å
   O: 0 to 1 Mg at 2.05–2.08 Å, 1 to 2 Fe at 1.99–2.10 Å, 3 Co at 2.00–2.30 Å
4) C2/m, 155.1 Å³ per formula unit, energy above the lowest 24 meV/atom
   Mg: 6 O at 2.06–2.10 Å
   Fe: 6 O at 1.94–2.08 Å
   Co: 4 to 6 O at 1.85–2.27 Å
   O: 2 to 3 Co at 1.85–2.27 Å, 1 to 2 Fe at 1.94–2.08 Å, 0 to 1 Mg at 2.06–2.10 Å


# Crystal structures of MgCo4Ni2O12 (±12 kJ/mol)

a) Cm, 185.1 Å³ per formula unit, relative energy 0.0 kJ/mol
   Mg: 6 O at 2.09–2.12 Å
   Co: 6 O at 1.84–1.94 Å
   Ni: 6 O at 1.86–1.92 Å
   O: 1 Ni at 1.86–1.92 Å, 2 Co at 1.84–1.94 Å, 0 to 1 Mg at 2.09–2.12 Å
b) P1, 185.1 Å³ per formula unit, relative energy 4.3 kJ/mol
   Mg: 6 O at 2.10–2.12 Å
   Co: 6 O at 1.84–1.94 Å
   Ni: 6 O at 1.86–1.92 Å
   O: 2 Co at 1.84–1.94 Å, 1 Ni at 1.86–1.92 Å, 0 to 1 Mg at 2.10–2.12 Å


# Crystal structures of MgCo4O6F2 (±2 kcal/mol)

a) P1, 138.5 Å³ per formula unit, energy above the lowest 0.0 kcal/mol
   Mg: 2 F at 1.93–2.07 Å, 4 O at 1.93–2.16 Å
   Co: 4 to 5 O at 1.80–2.02 Å, 0 to 2 F at 2.07–2.28 Å
   O: 2 to 3 Co at 1.80–2.02 Å, 0 to 1 Mg at 1.93–2.16 Å
   F: 2 to 3 Co at 2.07–2.28 Å, 1 Mg at 1.93–2.07 Å

b) Cm, 141.1 Å³ per formula unit, energy above the lowest 8.5 kcal/mol
   Mg: 1 F at 1.82 Å, 3 O at 1.92–1.98 Å
   Co: 4 to 5 O at 1.82–2.05 Å, 0 to 2 F at 2.03–2.22 Å
   O: 2 to 3 Co at 1.82–2.05 Å, 0 to 1 Mg at 1.92–1.98 Å
   F: 2 to 3 Co at 2.03–2.22 Å, 0 to 1 Mg at 1.82 Å


# Crystal structures of MgCo4O8 (±7 meV/atom)

A) R-3m, 128.5 Å³ per formula unit, relative energy 16 meV/atom; a = 5.562 Å, c = 14.392 Å
   Mg: 6 O at 2.11 Å
   Co: 6 O at 1.86–1.91 Å
   O: 3 Co at 1.86–1.91 Å, 0 to 1 Mg at 2.11 Å

B) F-43m, 128.0 Å³ per formula unit, relative energy 0 meV/atom; a = 8.000 Å
   Mg: 4 O at 1.92 Å
   Co: 6 O at 1.87–1.91 Å
   O: 3 Co at 1.87–1.91 Å, 0 to 1 Mg at 1.92 Å

C) R3m, 130.6 Å³ per formula unit, relative energy 76 meV/atom; a = 5.633 Å, c = 14.254 Å
   Mg: 6 O at 2.01–2.04 Å
   Co: 4 to 6 O at 1.81–1.96 Å
   O: 2 to 4 Co at 1.81–1.96 Å, 0 to 1 Mg at 2.01–2.04 Å

D) R3m, 128.4 Å³ per formula unit, relative energy 110 meV/atom; a = 5.640 Å, c = 13.978 Å
   Mg: 4 O at 1.92–1.95 Å
   Co: 4 to 6 O at 1.82–1.97 Å
   O: 2 to 4 Co at 1.82–1.97 Å, 0 to 1 Mg at 1.92–1.95 Å

E) R-3m, 124.3 Å³ per formula unit, relative energy 33 meV/atom; a = 5.670 Å, c = 13.392 Å
   Mg: 6 O at 2.06 Å
   Co: 6 O at 1.87–1.91 Å
   O: 3 Co at 1.87–1.91 Å, 0 to 1 Mg at 2.06 Å

F) Cm, 135.5 Å³ per formula unit, relative energy 137 meV/atom; a = 14.814 Å, b = 2.810 Å, c = 7.525 Å, β = 120.1 °
   Mg: 6 O at 1.92–2.30 Å
   Co: 6 O at 1.84–2.06 Å, 0 to 1 Co at 2.52 Å
   O: 2 to 5 Co at 1.84–2.06 Å, 0 to 2 Mg at 1.92–2.30 Å

G) Cm, 116.3 Å³ per formula unit, relative energy 63 meV/atom; a = 12.212 Å, b = 2.812 Å, c = 8.350 Å, β = 125.8 °
   Mg: 6 O at 2.10–2.32 Å
   Co: 6 O at 1.79–1.95 Å
   O: 3 Co at 1.79–1.95 Å, 0 to 2 Mg at 2.10–2.32 Å